Relaxed crystal structure (computed, machine-learned potential, ±0.05 eV per atom)

H18N4Se3O12
Space group P-1 (No. 2), 74 atoms in the conventional cell
Cell: a = 9.221 Å, b = 9.589 Å, c = 10.403 Å, α = 117.43 °, β = 100.35 °, γ = 95.41 °
H ×2 at 0.6622 0.9123 0.8657; neighbours 1 O at 1.01 Å
H ×2 at 0.8267 0.1567 0.4509; neighbours 1 O at 0.97 Å
H ×2 at 0.7056 0.4115 0.1822; neighbours 1 O at 0.98 Å
H ×2 at 0.3224 0.1392 0.8699; neighbours 1 N at 1.02 Å
H ×2 at 0.4491 0.5523 0.7933; neighbours 1 O at 0.97 Å
H ×2 at 0.4434 0.2425 0.8243; neighbours 1 N at 1.03 Å
H ×2 at 0.3391 0.3804 0.4148; neighbours 1 O at 0.99 Å
H ×2 at 0.9804 0.5049 0.4682
H ×2 at 0.2503 0.4073 0.2041; neighbours 1 O at 0.98 Å
H ×2 at 0.1680 0.6189 0.3199; neighbours 1 O at 0.98 Å
H ×2 at 0.0046 0.9300 0.8504; neighbours 1 O at 1.01 Å
H ×2 at 0.7574 0.9721 0.6327; neighbours 1 N at 1.05 Å
H ×2 at 0.1610 0.8329 0.6895; neighbours 1 O at 0.97 Å
H ×2 at 0.0257 0.6136 0.0720; neighbours 1 Se at 1.49 Å
H ×2 at 0.5900 0.3364 0.3585; neighbours 1 Se at 1.49 Å
H ×2 at 0.1253 0.3611 0.2668; neighbours 1 O at 0.97 Å
H ×2 at 0.4948 0.2344 0.9824; neighbours 1 N at 1.03 Å
H ×2 at 0.4695 0.0676 0.8126; neighbours 1 N at 1.03 Å
Se ×2 at 0.5326 0.2504 0.4328; neighbours 1 H at 1.49 Å, 2 O at 1.68–1.76 Å
Se ×2 at 0.0441 0.3445 0.7999; neighbours 1 H at 1.49 Å, 2 O at 1.65–1.78 Å
Se ×2 at 0.8324 0.1374 0.0042; neighbours 3 O at 1.64–1.76 Å
N ×2 at 0.6537 0.4438 0.9145; neighbours 2 O at 1.25 Å
N ×2 at 0.2106 0.0738 0.4688; neighbours 1 H at 1.05 Å, 1 N at 1.18 Å
N ×2 at 0.8948 0.8654 0.5230; neighbours 1 N at 1.18 Å
N ×2 at 0.4315 0.1708 0.8726; neighbours 4 H at 1.02–1.03 Å
O ×2 at 0.3969 0.3647 0.4951; neighbours 1 H at 0.99 Å, 1 Se at 1.76 Å
O ×2 at 0.5501 0.3983 0.7990; neighbours 1 N at 1.25 Å
O ×2 at 0.4277 0.0840 0.2801; neighbours 1 Se at 1.68 Å
O ×2 at 0.7686 0.1304 0.3525; neighbours 2 H at 0.97 Å
O ×2 at 0.2603 0.4238 0.0425; neighbours 1 N at 1.26 Å
O ×2 at 0.1041 0.5235 0.8208; neighbours 1 Se at 1.65 Å
O ×2 at 0.8666 0.2827 0.6673; neighbours 1 H at 0.98 Å, 1 Se at 1.78 Å
O ×2 at 0.7761 0.5710 0.7020; neighbours 2 H at 0.97 Å
O ×2 at 0.6060 0.3607 0.1774; neighbours 2 H at 0.97 Å
O ×2 at 0.9523 0.1691 0.1701; neighbours 1 H at 1.01 Å, 1 Se at 1.75 Å
O ×2 at 0.9358 0.0882 0.8833; neighbours 1 Se at 1.64 Å
O ×2 at 0.7353 0.9499 0.9650; neighbours 1 H at 1.01 Å, 1 Se at 1.76 Å
Volume 393.2 Å³ per formula unit, formation energy -22.36 eV per formula unit